Crystal structures (calculated, ±0.05 eV per atom)

### InSiO3
Space group Pm-3m (No. 221), 5 atoms in the conventional cell
Cell: a = 3.603 Å
In ×1 at 0.5000 0.5000 0.5000; neighbours 12 O at 2.55 Å
Si ×1 at 0.0000 0.0000 0.0000; neighbours 6 O at 1.80 Å
O ×3 at 0.0000 0.0000 0.5000; neighbours 2 Si at 1.80 Å, 4 In at 2.55 Å
Volume 46.8 Å³ per formula unit, formation energy -9.77 eV per formula unit
Same arrangement of atoms: LaOsN3, ScSiO3, BePtO3, Ba3SbN

### MgLaGa
Space group P-62m (No. 189), 9 atoms in the conventional cell
Cell: a = 7.570 Å, c = 4.578 Å
La ×3 at 0.0000 0.5785 0.0000; neighbours 5 Ga at 3.19–3.22 Å, 6 Mg at 3.42–3.60 Å, 6 La at 3.92–4.58 Å
Mg ×3 at 0.0000 0.2423 0.5000; neighbours 4 Ga at 2.93 Å, 2 Mg at 3.18 Å, 6 La at 3.42–3.60 Å
Ga ×2 at 0.3333 0.6667 0.5000; neighbours 3 Mg at 2.93 Å, 6 La at 3.22 Å
Ga ×1 at 0.0000 0.0000 0.0000; neighbours 6 Mg at 2.93 Å, 3 La at 3.19 Å
Volume 75.7 Å³ per formula unit, formation energy -1.61 eV per formula unit
Same arrangement of atoms: YAgSi, PrCdGa, DyCdGa, ScPdGe

### Ba2BP2O8
Space group I-4 (No. 82), 52 atoms in the conventional cell
Cell: a = 7.281 Å, c = 14.283 Å
Ba ×8 at 0.8511 0.7592 0.3648; neighbours 10 O at 2.74–3.56 Å
B ×2 at 0.5000 0.5000 0.5000; neighbours 4 O at 1.45 Å
B ×2 at 0.0000 0.5000 0.7500; neighbours 4 O at 1.45 Å
P ×8 at 0.3402 0.7604 0.3841; neighbours 4 O at 1.51–1.57 Å
O ×8 at 0.4947 0.6666 0.4442; neighbours 1 B at 1.45 Å, 1 P at 1.57 Å, 2 Ba at 2.91–3.56 Å
O ×8 at 0.5306 0.1644 0.3050; neighbours 1 B at 1.45 Å, 1 P at 1.57 Å, 2 Ba at 2.96–3.17 Å
O ×8 at 0.2054 0.6238 0.3436; neighbours 1 P at 1.51 Å, 3 Ba at 2.78–3.01 Å
O ×8 at 0.7476 0.0892 0.4410; neighbours 1 P at 1.51 Å, 3 Ba at 2.74–3.31 Å
Volume 189.3 Å³ per formula unit, formation energy -36.41 eV per formula unit